# Li2AgF5 polymorphs (computed, from a machine-learned potential, ±5 kJ/mol)

a) P1, 98.1 Å³ per formula unit, relative energy 6.8 kJ/mol; a = 3.394 Å, b = 5.039 Å, c = 6.145 Å, α = 98.9 °, β = 104.1 °, γ = 100.1 °
   Li (0.468, 0.771, 0.403): 4 F at 1.75–1.96 Å
   Li (0.927, 0.395, 0.604): 4 F at 1.84–1.95 Å
   Ag (0.864, 0.952, 0.978): 6 F at 1.88–2.55 Å
   F (0.938, 0.859, 0.275): 1 Ag at 1.92 Å, 2 Li at 1.94–1.96 Å
   F (0.132, 0.666, 0.894): 2 Ag at 1.91–2.53 Å, 1 Li at 1.95 Å
   F (0.405, 0.469, 0.512): 3 Li at 1.75–1.85 Å
   F (0.607, 0.233, 0.070): 2 Ag at 1.88–2.55 Å
   F (0.788, 0.040, 0.680): 1 Ag at 1.92 Å, 2 Li at 1.93–1.94 Å
b) C2/c, 93.9 Å³ per formula unit, relative energy 2.0 kJ/mol; a = 9.908 Å, b = 5.127 Å, c = 7.956 Å, β = 111.7 °
   Li (0.136, 0.486, 0.722): 4 F at 1.80–2.06 Å
   Ag (0.500, 0.500, 0.000): 6 F at 1.90–2.44 Å
   F (0.102, 0.696, 0.978): 1 Ag at 1.90 Å, 1 Li at 2.06 Å
   F (0.324, 0.666, 0.341): 2 Li at 1.91–1.93 Å, 1 Ag at 1.93 Å
   F (0.000, 0.277, 0.750): 2 Li at 1.80 Å, 2 Ag at 2.44 Å
c) C2/c, 93.7 Å³ per formula unit, relative energy 0.0 kJ/mol; a = 10.046 Å, b = 4.932 Å, c = 8.109 Å, β = 111.1 °
   Li (0.649, 0.991, 0.287): 4 F at 1.81–1.96 Å
   Ag (0.500, 0.500, 0.500): 6 F at 1.89–2.46 Å
   F (0.828, 0.177, 0.346): 2 Li at 1.92–1.94 Å, 1 Ag at 1.94 Å
   F (0.888, 0.706, 0.525): 1 Ag at 1.89 Å, 1 Li at 1.96 Å
   F (0.500, 0.781, 0.750): 2 Li at 1.81 Å, 2 Ag at 2.46 Å
d) P2_1/m, 98.2 Å³ per formula unit, relative energy 12.6 kJ/mol; a = 4.526 Å, b = 8.637 Å, c = 5.190 Å, β = 104.5 °
   Li (0.599, 0.422, 0.745): 5 F at 1.80–2.16 Å
   Ag (0.035, 0.750, 0.714): 5 F at 1.90–2.47 Å
   F (0.319, 0.906, 0.872): 1 Ag at 1.90 Å, 2 Li at 1.93–2.16 Å
   F (0.745, 0.907, 0.572): 1 Ag at 1.91 Å, 2 Li at 1.93–1.96 Å
   F (0.810, 0.250, 0.710): 2 Li at 1.80 Å, 1 Ag at 2.47 Å